## Relaxed crystal structures (computed, ±5 kJ/mol per atom)

### Cd4Sb2I3
Space group Pa-3 (No. 205), 72 atoms in the conventional cell
Cell: a = 13.463 Å
Cd ×24 at 0.0272 0.0182 0.2547
Cd ×8 at 0.7801 0.2199 0.7199
Sb ×8 at 0.8972 0.1028 0.6028
Sb ×8 at 0.5592 0.0592 0.4408
I ×24 at 0.2397 0.1861 0.5678
Volume 305.0 Å³ per formula unit, formation energy -346 kJ/mol
Same arrangement of atoms: Cd4P2Cl3, Hg4As2Br3, Hg4Sb2I3, Cd4As2I3

### TlCdI3
Space group Pnma (No. 62), 20 atoms in the conventional cell
Cell: a = 10.085 Å, b = 4.344 Å, c = 16.015 Å
Tl ×4 at 0.9493 0.2500 0.6757
Cd ×4 at 0.6670 0.2500 0.4435
I ×4 at 0.9772 0.7500 0.1077
I ×4 at 0.8375 0.7500 0.5102
I ×4 at 0.7136 0.7500 0.7819
Volume 175.4 Å³ per formula unit, formation energy -333 kJ/mol

### Cd3In
Space group Pm-3m (No. 221), 4 atoms in the conventional cell
Cell: a = 4.455 Å
Cd ×3 at 0.5000 0.5000 0.0000
In ×1 at 0.0000 0.0000 0.0000
Volume 88.4 Å³ per formula unit, formation energy 7 kJ/mol
Same arrangement of atoms: Sr3Sn, PmNd3, Nd3Dy, Pd3Ga

### CdIn3
Space group P6_3/mmc (No. 194), 8 atoms in the conventional cell
Cell: a = 6.501 Å, c = 5.395 Å
Cd ×2 at 0.6667 0.3333 0.2500
In ×6 at 0.3359 0.1679 0.7500
Volume 98.7 Å³ per formula unit, formation energy 11 kJ/mol
Same arrangement of atoms: Au3Cd, Sm3Y, MnTl3, CaPr3

### CdIn3
Space group Fm-3m (No. 225), 16 atoms in the conventional cell
Cell: a = 7.358 Å
Cd ×4 at 0.5000 0.5000 0.0000
In ×8 at 0.7500 0.7500 0.2500
In ×4 at 0.0000 0.0000 0.5000
Volume 99.6 Å³ per formula unit, formation energy 18 kJ/mol
Same arrangement of atoms: ZnIn3, AuGa3, MgGa3

### K23Na8Cd12In48
Space group P6/mmm (No. 191), 91 atoms in the conventional cell
Cell: a = 16.966 Å, c = 10.332 Å
K ×12 at 0.2062 0.4124 0.6950
K ×6 at 0.3664 0.3664 0.5000
K ×4 at 0.3333 0.6667 0.1987
K ×1 at 0.0000 0.0000 0.0000
Na ×6 at 0.7349 0.8675 0.0000
Na ×2 at 0.0000 0.0000 0.6529
Cd ×12 at 0.0000 0.1808 0.2510
In ×12 at 0.3465 0.3465 0.8506
In ×12 at 0.4903 0.1581 0.0000
In ×12 at 0.5497 0.0994 0.2484
In ×6 at 0.6063 0.3937 0.5000
In ×6 at 0.7913 0.8957 0.5000
Volume 2575.6 Å³ per formula unit, formation energy -1684 kJ/mol